## Crystal structures (calculated, machine-learned potential, ±0.03 eV per atom)

### BaLa2FeS5
Space group I4cm (No. 108), 36 atoms in the conventional cell
Cell: a = 7.929 Å, c = 13.616 Å
Ba ×4 at 0.5000 0.5000 0.7504; neighbours 10 S at 3.38–3.41 Å
La ×8 at 0.6615 0.1615 0.9991; neighbours 8 S at 2.80–3.11 Å
Fe ×4 at 0.5000 0.0000 0.7482; neighbours 4 S at 2.27–2.30 Å
S ×8 at 0.3509 0.1491 0.8647; neighbours 1 Fe at 2.30 Å, 3 La at 2.80–3.07 Å, 2 Ba at 3.40 Å
S ×8 at 0.8486 0.6514 0.6372; neighbours 1 Fe at 2.27 Å, 3 La at 2.82–3.11 Å, 2 Ba at 3.38 Å
S ×4 at 0.0000 0.0000 0.9996; neighbours 4 La at 2.97 Å, 2 Ba at 3.39–3.41 Å
Volume 214.0 Å³ per formula unit, formation energy -18.64 eV per formula unit

---

### Li2Mn2SbO6
Space group C222_1 (No. 20), 44 atoms in the conventional cell
Cell: a = 5.425 Å, b = 8.990 Å, c = 10.054 Å
Li ×4 at 0.3521 0.0000 0.0000; neighbours 4 O at 1.91–2.21 Å
Li ×4 at 0.3550 0.5000 0.0000; neighbours 4 O at 2.06–2.15 Å
Mn ×4 at 0.5000 0.9281 0.2500; neighbours 6 O at 1.93–2.30 Å
Mn ×4 at 0.5000 0.6000 0.2500; neighbours 6 O at 2.10–2.30 Å
Sb ×4 at 0.5000 0.2657 0.2500; neighbours 6 O at 1.97–2.04 Å
O ×8 at 0.1819 0.7229 0.8445; neighbours 2 Mn at 1.93–2.10 Å, 1 Sb at 1.97 Å
O ×8 at 0.3740 0.0894 0.3578; neighbours 2 Mn at 1.94–2.30 Å, 1 Sb at 2.04 Å, 2 Li at 2.06–2.21 Å
O ×8 at 0.6365 0.4220 0.1327; neighbours 2 Li at 1.91–2.15 Å, 1 Sb at 1.98 Å, 2 Mn at 2.12–2.30 Å
Volume 122.6 Å³ per formula unit, formation energy -21.79 eV per formula unit

---

### KCaPO5
Space group C2/m (No. 12), 32 atoms in the conventional cell
Cell: a = 7.420 Å, b = 8.552 Å, c = 7.936 Å, β = 106.20 °
K ×4 at 0.0000 0.7736 0.0000; neighbours 8 O at 2.75–3.40 Å
Ca ×4 at 0.0000 0.2474 0.5000; neighbours 8 O at 2.26–2.51 Å
P ×4 at 0.7268 0.5000 0.7424; neighbours 4 O at 1.52–1.61 Å
O ×8 at 0.7980 0.3470 0.6830; neighbours 1 P at 1.53 Å, 2 Ca at 2.42–2.51 Å, 1 K at 2.75 Å
O ×4 at 0.7445 0.5000 0.9374; neighbours 1 P at 1.52 Å, 4 K at 2.79–2.96 Å
O ×4 at 0.5050 0.5000 0.6486; neighbours 1 P at 1.61 Å, 2 Ca at 2.42 Å, 2 K at 3.40 Å
O ×4 at 0.0742 0.5000 0.5713; neighbours 1 O at 1.34 Å, 2 Ca at 2.26 Å
Volume 120.9 Å³ per formula unit, formation energy -19.43 eV per formula unit

---

### MgAu2V2S4
Space group P3m1 (No. 156), 9 atoms in the conventional cell
Cell: a = 3.203 Å, c = 16.804 Å
Mg ×1 at 0.3333 0.6667 0.5783; neighbours 3 S at 2.70 Å
V ×1 at 0.3333 0.6667 0.2311; neighbours 6 S at 2.34 Å
V ×1 at 0.6667 0.3333 0.7853; neighbours 6 S at 2.34–2.39 Å
Au ×1 at 0.0000 0.0000 0.0083; neighbours 2 S at 2.31 Å
Au ×1 at 0.0000 0.0000 0.4643; neighbours 1 S at 2.48 Å
S ×1 at 0.0000 0.0000 0.3169; neighbours 3 V at 2.34 Å, 1 Au at 2.48 Å
S ×1 at 0.0000 0.0000 0.8705; neighbours 1 Au at 2.32 Å, 3 V at 2.34 Å
S ×1 at 0.0000 0.0000 0.1460; neighbours 1 Au at 2.31 Å, 3 V at 2.34 Å
S ×1 at 0.0000 0.0000 0.6951; neighbours 3 V at 2.39 Å, 3 Mg at 2.70 Å
Volume 149.3 Å³ per formula unit, formation energy -7.06 eV per formula unit


## Crystal structures (±1.2 kcal/mol per atom)

### LiLa4Ho4O12
Space group P1 (No. 1), 21 atoms in the conventional cell
Cell: a = 5.834 Å, b = 6.229 Å, c = 8.443 Å, α = 88.96 °, β = 89.56 °, γ = 89.17 °
Li ×1 at 0.8617 0.7503 0.6464
La ×1 at 0.0278 0.0952 0.7783
La ×1 at 0.5212 0.4381 0.2431
La ×1 at 0.4584 0.5569 0.7454
La ×1 at 0.9845 0.9377 0.2490
Ho ×1 at 0.5092 0.9987 0.9986
Ho ×1 at 0.4851 0.9917 0.4992
Ho ×1 at 1.0000 0.5136 0.9997
Ho ×1 at 0.0024 0.4634 0.4786
O ×1 at 0.3669 0.0621 0.2494
O ×1 at 0.7891 0.1916 0.4172
O ×1 at 0.8250 0.1927 0.0520
O ×1 at 0.2995 0.2902 0.5789
O ×1 at 0.3180 0.3131 0.9387
O ×1 at 0.8696 0.4685 0.7431
O ×1 at 0.1373 0.5603 0.2468
O ×1 at 0.7009 0.7045 0.0827
O ×1 at 0.6912 0.6842 0.4488
O ×1 at 0.1988 0.8099 0.9350
O ×1 at 0.1673 0.7999 0.5712
O ×1 at 0.6509 0.9272 0.7463
Volume 306.7 Å³ per formula unit, formation energy -1712 kcal/mol

---

### Li4CuP2O8
Space group P2_1/c (No. 14), 60 atoms in the conventional cell
Cell: a = 8.122 Å, b = 10.151 Å, c = 7.998 Å, β = 106.75 °
Li ×4 at 0.0902 0.3350 0.0921
Li ×4 at 0.8294 0.1622 0.8261
Li ×4 at 0.0159 0.4232 0.7671
Li ×4 at 0.3500 0.3535 0.8488
Cu ×4 at 0.4155 0.8526 0.9297
P ×4 at 0.2780 0.9128 0.5510
P ×4 at 0.8015 0.5943 0.5316
O ×4 at 0.3255 0.6693 0.9098
O ×4 at 0.5593 0.4173 0.7897
O ×4 at 0.8694 0.3454 0.8966
O ×4 at 0.7602 0.0544 0.0023
O ×4 at 0.7777 0.5506 0.0198
O ×4 at 0.1547 0.1502 0.1274
O ×4 at 0.6485 0.8283 0.0607
O ×4 at 0.0473 0.3938 0.3029
Volume 157.9 Å³ per formula unit, formation energy -838 kcal/mol

---

### TlPb2Br5
Space group P2_1/c (No. 14), 32 atoms in the conventional cell
Cell: a = 9.180 Å, b = 8.254 Å, c = 12.890 Å, β = 90.18 °
Tl ×4 at 0.4910 0.5497 0.3298
Pb ×4 at 0.9888 0.5073 0.3235
Pb ×4 at 0.7448 0.5723 0.0062
Br ×4 at 0.4565 0.6796 0.0831
Br ×4 at 0.7682 0.3467 0.1877
Br ×4 at 0.7654 0.8115 0.2775
Br ×4 at 0.7766 0.9627 0.0016
Br ×4 at 0.9561 0.1660 0.4030
Volume 244.2 Å³ per formula unit, formation energy -170 kcal/mol

---

### Mn6OF11
Space group P1 (No. 1), 18 atoms in the conventional cell
Cell: a = 4.794 Å, b = 5.800 Å, c = 8.122 Å, α = 88.43 °, β = 89.16 °, γ = 88.92 °
Mn ×1 at 0.5156 0.4864 0.9929
Mn ×1 at 0.5015 0.1653 0.3345
Mn ×1 at 0.4988 0.8385 0.6684
Mn ×1 at 0.0139 0.6576 0.3272
Mn ×1 at 0.9768 0.3447 0.6807
Mn ×1 at 0.9843 0.0159 0.9983
O ×1 at 0.7754 0.3060 0.9063
F ×1 at 0.8065 0.6382 0.5600
F ×1 at 0.8168 0.9587 0.2332
F ×1 at 0.6968 0.7831 0.9027
F ×1 at 0.6918 0.4665 0.2249
F ×1 at 0.6935 0.1323 0.5641
F ×1 at 0.3119 0.8638 0.4314
F ×1 at 0.3097 0.5368 0.7737
F ×1 at 0.3064 0.2124 0.1011
F ×1 at 0.1900 0.3640 0.4413
F ×1 at 0.1860 0.0387 0.7686
F ×1 at 0.2244 0.6911 0.0906
Volume 225.7 Å³ per formula unit, formation energy -1185 kcal/mol

---

### Rb4Hg2Sn21
Space group Ama2 (No. 40), 108 atoms in the conventional cell
Cell: a = 12.127 Å, b = 17.157 Å, c = 17.170 Å
Rb ×4 at 0.7500 0.7510 0.2500
Rb ×4 at 0.0000 0.0000 0.0159
Rb ×4 at 0.7500 0.8721 0.6153
Rb ×4 at 0.7500 0.1149 0.3711
Sn ×8 at 0.0571 0.1921 0.8077
Sn ×4 at 0.7500 0.0382 0.8463
Sn ×8 at 0.8676 0.0923 0.5919
Sn ×8 at 0.4352 0.3100 0.6896
Sn ×4 at 0.7500 0.9664 0.1542
Sn ×8 at 0.6316 0.9060 0.4064
Sn ×4 at 0.7500 0.3453 0.5390
Sn ×4 at 0.7500 0.6513 0.4679
Sn ×8 at 0.9325 0.0662 0.7480
Sn ×8 at 0.5668 0.9318 0.2504
Sn ×8 at 0.5661 0.2482 0.5675
Sn ×8 at 0.9312 0.7495 0.4336
Sn ×4 at 0.2500 0.6253 0.3752
Hg ×4 at 0.0000 0.0000 0.4987
Hg ×4 at 0.2500 0.8760 0.1255
Volume 893.1 Å³ per formula unit, formation energy -122 kcal/mol

---

### CoMn3P4O16
Space group Pm (No. 6), 24 atoms in the conventional cell
Cell: a = 4.750 Å, b = 5.840 Å, c = 9.588 Å, β = 90.07 °
Mn ×1 at 0.4196 0.0000 0.2174
Mn ×1 at 0.5754 0.5000 0.7784
Mn ×1 at 0.9205 0.5000 0.2829
Co ×1 at 0.0543 0.0000 0.7255
P ×1 at 0.1135 0.5000 0.5949
P ×1 at 0.3923 0.5000 0.0932
P ×1 at 0.6068 0.0000 0.9068
P ×1 at 0.8919 0.0000 0.4055
O ×1 at 0.1581 0.5000 0.4372
O ×2 at 0.2617 0.2940 0.6646
O ×1 at 0.2076 0.0000 0.3790
O ×1 at 0.2926 0.0000 0.8799
O ×2 at 0.2430 0.2961 0.1643
O ×1 at 0.3440 0.5000 0.9363
O ×1 at 0.6598 0.0000 0.0631
O ×2 at 0.7590 0.7960 0.8351
O ×1 at 0.7083 0.5000 0.1200
O ×1 at 0.7957 0.5000 0.6198
O ×2 at 0.7433 0.7940 0.3354
O ×1 at 0.8456 0.0000 0.5626
Volume 266.0 Å³ per formula unit, formation energy -1236 kcal/mol

---

### Na3Ca2Y2PS5O24
Space group P1 (No. 1), 111 atoms in the conventional cell
Cell: a = 9.059 Å, b = 9.072 Å, c = 23.090 Å, α = 89.68 °, β = 89.97 °, γ = 60.09 °
Na: neighbours 6 to 8 O at 2.31–3.02 Å
Ca: neighbours 6 O at 2.24–2.41 Å
Y: neighbours 6 O at 2.10–2.33 Å
P: neighbours 4 O at 1.51–1.56 Å
S: neighbours 4 O at 1.45–1.49 Å
O: neighbours 0 to 1 S at 1.45–1.49 Å, 0 to 1 Y at 2.10–2.33 Å, 0 to 2 Na at 2.31–3.02 Å, 0 to 1 P at 1.51–1.56 Å, 0 to 1 Ca at 2.24–2.41 Å
Volume 548.3 Å³ per formula unit, formation energy -2113 kcal/mol

---

### Na2AgInCl6
Space group Fm-3m (No. 225), 40 atoms in the conventional cell
Cell: a = 10.239 Å
Na ×8 at 0.2500 0.2500 0.2500
In ×4 at 0.0000 0.5000 0.0000
Ag ×4 at 0.0000 0.0000 0.0000
Cl ×24 at 0.7422 0.0000 0.0000
Volume 268.4 Å³ per formula unit, formation energy -319 kcal/mol
Same arrangement of atoms: Na2LiBiF6, RbK2PrBr6